# Relaxed crystal structure (computed, from a machine-learned potential, ±4 kJ/mol per atom)

K2Cu2ThS4
Space group C2/m (No. 12), 18 atoms in the conventional cell
Cell: a = 14.433 Å, b = 3.998 Å, c = 7.527 Å, β = 109.94 °
K ×4 at 0.6381 0.5000 0.0645; neighbours 7 S at 3.16–3.37 Å
Th ×2 at 0.0000 0.0000 0.5000; neighbours 6 S at 2.77 Å
Cu ×4 at 0.6809 0.0000 0.4897; neighbours 4 S at 2.37–2.43 Å
S ×4 at 0.5208 0.0000 0.2593; neighbours 1 Cu at 2.37 Å, 2 Th at 2.78 Å, 4 K at 3.27–3.37 Å
S ×4 at 0.7025 0.5000 0.6785; neighbours 3 Cu at 2.41–2.43 Å, 1 Th at 2.77 Å, 3 K at 3.16–3.34 Å
Volume 204.1 Å³ per formula unit, formation energy -1252 kJ/mol

* * *

# Relaxed crystal structure (±3 kJ/mol per atom)

K2Cu2TiS4
Space group P4_2/mcm (No. 132), 18 atoms in the conventional cell
Cell: a = 5.522 Å, c = 12.680 Å
K ×4 at 0.7598 0.7598 0.0000; neighbours 8 S at 3.33–3.34 Å
Ti ×2 at 0.5000 0.5000 0.2500; neighbours 4 S at 2.27 Å
Cu ×4 at 0.5000 0.0000 0.2500; neighbours 4 S at 2.35 Å
S ×8 at 0.7382 0.7382 0.3527; neighbours 1 Ti at 2.27 Å, 2 Cu at 2.35 Å, 4 K at 3.33–3.34 Å
Volume 193.3 Å³ per formula unit, formation energy -1055 kJ/mol